## Relaxed crystal structure (calculated, from a machine-learned potential, ±0.03 eV/atom)

Pb4CCl6O4
Space group P-1 (No. 2), 30 atoms in the conventional cell
Cell: a = 4.007 Å, b = 9.990 Å, c = 15.817 Å, α = 104.11 °, β = 90.98 °, γ = 90.87 °
Pb ×2 at 0.7570 0.7703 0.5483
Pb ×2 at 0.7545 0.7741 0.0105
Pb ×2 at 0.2968 0.3720 0.7588
Pb ×2 at 0.7302 0.1061 0.2459
C ×2 at 0.1103 0.8683 0.2710
Cl ×2 at 0.7616 0.6749 0.6913
Cl ×2 at 0.2420 0.6915 0.8833
Cl ×2 at 0.7361 0.3920 0.9083
Cl ×2 at 0.2536 0.9922 0.0869
Cl ×2 at 0.2499 0.4409 0.5673
Cl ×2 at 0.7338 0.8948 0.4363
O ×2 at 0.8373 0.8488 0.2235
O ×2 at 0.2330 0.7624 0.2913
O ×2 at 0.7710 0.0087 0.7023
O ×2 at 0.2609 0.8092 0.5968
Volume 306.9 Å³ per formula unit, formation energy -1.134 eV/atom